# Crystal structure (computed, ±0.03 eV per atom)

CsRuF6
Space group R-3m (No. 166), 24 atoms in the conventional cell
Cell: a = 7.860 Å, c = 7.845 Å
Cs ×3; neighbours 12 F at 3.05–3.21 Å
Ru ×3; neighbours 6 F at 1.85 Å
F ×18; neighbours 1 Ru at 1.85 Å, 2 Cs at 3.05–3.21 Å
Volume 139.9 Å³ per formula unit, formation energy -17.21 eV per formula unit